Crystal structure (computed, ±0.7 kcal/mol per atom)

Li4Fe5V3O16
Space group Cm (No. 8), 56 atoms in the conventional cell
Cell: a = 10.050 Å, b = 5.840 Å, c = 9.526 Å, β = 90.41 °
Li ×2 at 0.6594 0.0000 0.0999
Li ×2 at 0.0017 0.0000 0.0067
Li ×2 at 0.9828 0.0000 0.5062
Li ×2 at 0.3521 0.0000 0.5999
V ×2 at 0.8294 0.0000 0.7653
V ×4 at 0.3959 0.2455 0.2763
Fe ×4 at 0.5862 0.2452 0.7959
Fe ×2 at 0.6498 0.0000 0.4947
Fe ×2 at 0.1545 0.0000 0.3016
Fe ×2 at 0.3415 0.0000 0.9955
O ×4 at 0.5669 0.2540 0.4026
O ×2 at 0.5347 0.0000 0.6607
O ×2 at 0.6901 0.0000 0.8957
O ×2 at 0.0005 0.0000 0.6924
O ×2 at 0.9894 0.0000 0.1921
O ×4 at 0.7637 0.2206 0.6664
O ×2 at 0.1703 0.0000 0.9036
O ×2 at 0.8248 0.0000 0.3959
O ×4 at 0.2569 0.2291 0.1668
O ×2 at 0.3313 0.0000 0.3970
O ×4 at 0.4238 0.2548 0.9027
O ×2 at 0.4770 0.0000 0.1635
Volume 279.5 Å³ per formula unit, formation energy -1344 kcal/mol